Relaxed crystal structures (calculated, machine-learned potential, ±0.05 eV/atom)

### Cr5TlTe8
Space group Cm (No. 8), 28 atoms in the conventional cell
Cell: a = 20.260 Å, b = 3.917 Å, c = 9.433 Å, β = 104.77 °
Tl ×2 at 0.0217 0.0000 0.9965
Cr ×2 at 0.3426 0.5000 0.5202
Cr ×2 at 0.2947 0.5000 0.1694
Cr ×2 at 0.4981 0.0000 0.4990
Cr ×2 at 0.2028 0.0000 0.8299
Cr ×2 at 0.1570 0.0000 0.4819
Te ×2 at 0.4258 0.5000 0.3342
Te ×2 at 0.2390 0.5000 0.6579
Te ×2 at 0.1672 0.5000 0.9942
Te ×2 at 0.0835 0.5000 0.3181
Te ×2 at 0.4153 0.0000 0.6850
Te ×2 at 0.3297 0.0000 0.0055
Te ×2 at 0.2603 0.0000 0.3451
Te ×2 at 0.0711 0.0000 0.6626
Volume 361.9 Å³ per formula unit, formation energy -0.345 eV/atom

### Tc3Pd
Space group R-3m (No. 166), 12 atoms in the conventional cell
Cell: a = 2.715 Å, c = 26.831 Å
Tc ×6 at 0.6667 0.3333 0.0852
Tc ×3 at 0.3333 0.6667 0.1667
Pd ×3 at 0.6667 0.3333 0.3333
Volume 57.1 Å³ per formula unit, formation energy 0.029 eV/atom

### TlFeC3NO4
Space group P2_13 (No. 198), 40 atoms in the conventional cell
Cell: a = 8.771 Å
Tl ×4 at 0.4349 0.0651 0.9349
Fe ×4 at 0.9415 0.5585 0.4415
C ×12 at 0.5593 0.4071 0.1439
N ×4 at 0.8322 0.6678 0.3322
O ×4 at 0.7543 0.7457 0.2543
O ×12 at 0.3830 0.2729 0.5658
Volume 168.7 Å³ per formula unit, formation energy -0.522 eV/atom